Relaxed crystal structures (computed, ±1.2 kcal/mol per atom)

### Sm12Co6In
Space group Im-3 (No. 204), 38 atoms in the conventional cell
Cell: a = 9.758 Å
Sm ×24 at 0.8011 0.5000 0.3066; neighbours 4 Co at 2.69–3.50 Å, 1 In at 3.49 Å, 10 Sm at 3.57–3.88 Å
In ×2 at 0.5000 0.5000 0.5000; neighbours 12 Sm at 3.49 Å
Co ×12 at 0.0000 0.3847 0.5000; neighbours 1 Co at 2.25 Å, 8 Sm at 2.69–3.50 Å
Volume 464.5 Å³ per formula unit, formation energy -81 kcal/mol

---

### LiFe4P3O12
Space group R3c (No. 161), 120 atoms in the conventional cell
Cell: a = 8.356 Å, c = 24.638 Å
Li ×6 at 0.6667 0.3333 0.7926; neighbours 6 O at 1.91–2.28 Å
Fe ×18 at 0.9492 0.6871 0.5136; neighbours 5 O at 2.01–2.30 Å
Fe ×6 at 0.6667 0.3333 0.6217; neighbours 6 O at 2.16–2.25 Å
P ×18 at 0.3427 0.9684 0.5501; neighbours 4 O at 1.51–1.55 Å
O ×18 at 0.7224 0.5432 0.5616; neighbours 1 P at 1.55 Å, 2 Fe at 2.04–2.16 Å
O ×18 at 0.7851 0.2096 0.6790; neighbours 1 P at 1.55 Å, 2 Fe at 2.07–2.25 Å
O ×18 at 0.6236 0.0967 0.7692; neighbours 1 P at 1.51 Å, 1 Li at 1.91 Å, 1 Fe at 2.01 Å
O ×18 at 0.1702 0.9465 0.5214; neighbours 1 P at 1.53 Å, 2 Fe at 2.04–2.30 Å, 1 Li at 2.28 Å
Volume 248.3 Å³ per formula unit, formation energy -997 kcal/mol

---

### BaSb2N4
Space group Pa-3 (No. 205), 84 atoms in the conventional cell
Cell: a = 11.277 Å
Ba ×4 at 0.0000 0.0000 0.5000; neighbours 12 N at 3.13–3.39 Å
Ba ×8 at 0.6230 0.3770 0.8770; neighbours 9 N at 2.85–3.27 Å
Sb ×24 at 0.8937 0.2057 0.8449; neighbours 4 N at 1.97–2.01 Å
N ×24 at 0.8714 0.3605 0.7663; neighbours 2 Sb at 1.97–2.01 Å, 3 Ba at 3.07–3.39 Å
N ×24 at 0.9229 0.2335 0.0154; neighbours 2 Sb at 1.98 Å, 2 Ba at 2.85–3.13 Å
Volume 119.5 Å³ per formula unit, formation energy 15 kcal/mol


Relaxed crystal structure (±0.03 eV/atom)

Ba2MgZrTiO6
Space group R3m (No. 160), 33 atoms in the conventional cell
Cell: a = 5.692 Å, c = 16.296 Å
Ba ×3 at 0.3333 0.6667 0.0287; neighbours 9 O at 2.74–2.89 Å
Ba ×3 at 0.3333 0.6667 0.2654; neighbours 9 O at 2.70–2.91 Å
Mg ×3 at 0.6667 0.3333 0.1357; neighbours 6 O at 2.09–2.21 Å
Zr ×3 at 0.0000 0.0000 0.1504; neighbours 6 O at 2.11–2.16 Å
Ti ×3 at 0.6667 0.3333 0.3093; neighbours 6 O at 2.07–2.11 Å
O ×9 at 0.8388 0.1612 0.0607; neighbours 1 Mg at 2.09 Å, 1 Ti at 2.11 Å, 1 Zr at 2.16 Å, 3 Ba at 2.70–2.89 Å
O ×9 at 0.8300 0.6601 0.2291; neighbours 1 Ti at 2.07 Å, 1 Zr at 2.11 Å, 1 Mg at 2.21 Å, 3 Ba at 2.74–2.91 Å
Volume 152.4 Å³ per formula unit, formation energy -3.091 eV/atom